# Crystal structure (calculated, ±5 kJ/mol per atom)

### CdCr2N2
Space group P1 (No. 1), 10 atoms in the conventional cell
Cell: a = 4.950 Å, b = 5.299 Å, c = 5.445 Å, α = 85.52 °, β = 74.08 °, γ = 69.69 °
Cr ×1 at 0.0442 0.3040 0.6197
Cr ×1 at 0.8140 0.8533 0.8448
Cr ×1 at 0.4508 0.4436 0.9836
Cr ×1 at 0.9298 0.4352 0.0944
Cd ×1 at 0.9992 0.9258 0.3068
Cd ×1 at 0.4918 0.7692 0.5387
N ×1 at 0.8365 0.1721 0.9509
N ×1 at 0.1665 0.5363 0.7854
N ×1 at 0.2213 0.3466 0.2705
N ×1 at 0.5458 0.7140 0.1051
Volume 64.4 Å³ per formula unit, formation energy -7 kJ/mol